Relaxed crystal structure (calculated, ±0.05 eV per atom)

Yb4Ir
Space group C2/m (No. 12), 10 atoms in the conventional cell
Cell: a = 12.745 Å, b = 3.498 Å, c = 8.955 Å, β = 133.95 °
Yb ×4 at 0.5646 0.0000 0.3201; neighbours 2 Ir at 2.95 Å, 11 Yb at 3.32–4.52 Å
Yb ×4 at 0.7530 0.5000 0.8198; neighbours 2 Ir at 2.92 Å, 10 Yb at 3.32–3.74 Å
Ir ×2 at 0.0000 0.0000 0.0000; neighbours 8 Yb at 2.92–2.95 Å, 2 Ir at 3.50 Å
Volume 143.7 Å³ per formula unit, formation energy −0.86 eV per formula unit

* * *

### YbZrIr2
Space group Fm-3m (No. 225), 16 atoms in the conventional cell
Cell: a = 6.609 Å
Yb ×4 at 0.5000 0.5000 0.5000; neighbours 8 Ir at 2.86 Å, 6 Zr at 3.30 Å, 12 Yb at 4.67 Å
Zr ×4 at 0.0000 0.5000 0.5000; neighbours 8 Ir at 2.86 Å, 6 Yb at 3.30 Å
Ir ×8 at 0.2500 0.7500 0.7500; neighbours 4 Zr at 2.86 Å, 4 Yb at 2.86 Å, 6 Ir at 3.30 Å
Volume 72.2 Å³ per formula unit, formation energy −2.61 eV per formula unit